# Relaxed crystal structures (calculated, ±1.5 kcal/mol per atom)

### NaSr6Pd2H17O17
Space group P2_1/c (No. 14), 172 atoms in the conventional cell
Cell: a = 6.857 Å, b = 19.492 Å, c = 13.418 Å, β = 90.15 °
Na ×4 at 0.2526 0.0006 0.2517; neighbours 6 O at 2.38–2.57 Å
Sr ×4 at 0.4391 0.9142 0.4476; neighbours 9 O at 2.47–3.27 Å
Sr ×4 at 0.9397 0.5835 0.0561; neighbours 9 O at 2.47–3.12 Å
Sr ×4 at 0.0630 0.7134 0.2518; neighbours 9 O at 2.56–2.93 Å
Sr ×4 at 0.5628 0.7868 0.2504; neighbours 9 O at 2.55–2.93 Å
Sr ×4 at 0.4162 0.9151 0.0663; neighbours 7 O at 2.52–2.62 Å
Sr ×4 at 0.9157 0.5853 0.4348; neighbours 7 O at 2.52–2.61 Å
H ×4 at 0.1774 0.8326 0.3685; neighbours 1 O at 0.97 Å
H ×4 at 0.6798 0.6674 0.1339; neighbours 1 O at 0.97 Å
H ×4 at 0.1398 0.8236 0.1540; neighbours 1 O at 0.97 Å
H ×4 at 0.6403 0.6773 0.3480; neighbours 1 O at 0.98 Å
H ×4 at 0.1361 0.5709 0.2526; neighbours 1 O at 0.96 Å
H ×4 at 0.6420 0.9261 0.2471; neighbours 1 O at 0.96 Å
H ×4 at 0.9787 0.9479 0.3701; neighbours 1 O at 0.96 Å
H ×4 at 0.4786 0.5544 0.1318; neighbours 1 O at 0.96 Å
H ×4 at 0.4904 0.6319 0.2282; neighbours 1 O at 0.97 Å
H ×4 at 0.9909 0.8700 0.2743; neighbours 1 O at 0.97 Å
H ×4 at 0.3229 0.6639 0.1270; neighbours 1 O at 0.97 Å
H ×4 at 0.8245 0.8359 0.3758; neighbours 1 O at 0.97 Å
H ×4 at 0.9947 0.9308 0.1405; neighbours 1 O at 0.96 Å
H ×4 at 0.4942 0.5703 0.3605; neighbours 1 O at 0.96 Å
H ×4 at 0.3146 0.6553 0.3746; neighbours 1 O at 0.99 Å
H ×4 at 0.8149 0.8452 0.1278; neighbours 1 O at 0.99 Å
H ×4 at 0.2632 0.0052 0.6373; neighbours 1 O at 0.96 Å
Pd ×4 at 0.2452 0.7543 0.0020; neighbours 4 O at 2.01 Å
Pd ×4 at 0.7466 0.7456 0.5008; neighbours 4 O at 2.01 Å
O ×4 at 0.2624 0.8017 0.1359; neighbours 1 H at 0.97 Å, 1 Pd at 2.02 Å, 3 Sr at 2.58–2.70 Å
O ×4 at 0.7634 0.6990 0.3666; neighbours 1 H at 0.98 Å, 1 Pd at 2.02 Å, 3 Sr at 2.59–2.69 Å
O ×4 at 0.2285 0.6537 0.4333; neighbours 1 H at 0.99 Å, 1 Pd at 2.02 Å, 3 Sr at 2.53–2.93 Å
O ×4 at 0.7285 0.8466 0.0691; neighbours 1 H at 0.99 Å, 1 Pd at 2.02 Å, 3 Sr at 2.52–2.93 Å
O ×4 at 0.0012 0.5840 0.2465; neighbours 1 H at 0.96 Å, 1 Na at 2.38 Å, 3 Sr at 2.56–2.60 Å
O ×4 at 0.5052 0.9169 0.2562; neighbours 1 H at 0.96 Å, 1 Na at 2.38 Å, 3 Sr at 2.57–2.62 Å
O ×4 at 0.2357 0.6626 0.0698; neighbours 1 H at 0.97 Å, 1 Pd at 2.01 Å, 3 Sr at 2.55–2.89 Å
O ×4 at 0.7399 0.8377 0.4338; neighbours 1 H at 0.97 Å, 1 Pd at 2.01 Å, 3 Sr at 2.55–2.92 Å
O ×4 at 0.2666 0.7938 0.3696; neighbours 1 H at 0.97 Å, 1 Pd at 2.02 Å, 3 Sr at 2.59–2.83 Å
O ×4 at 0.7659 0.7072 0.1338; neighbours 1 H at 0.97 Å, 1 Pd at 2.01 Å, 3 Sr at 2.58–2.89 Å
O ×4 at 0.1095 0.9311 0.3780; neighbours 1 H at 0.96 Å, 1 Na at 2.38 Å, 3 Sr at 2.47–3.12 Å
O ×4 at 0.6073 0.5734 0.1253; neighbours 1 H at 0.96 Å, 1 Na at 2.38 Å, 3 Sr at 2.47–3.27 Å
O ×4 at 0.2531 0.0002 0.5662; neighbours 1 H at 0.96 Å, 4 Sr at 2.64–2.70 Å
O ×4 at 0.4165 0.6668 0.2632; neighbours 1 H at 0.97 Å, 2 Sr at 2.55–2.59 Å
O ×4 at 0.9164 0.8346 0.2407; neighbours 1 H at 0.97 Å, 2 Sr at 2.57–2.60 Å
O ×4 at 0.0725 0.9577 0.0955; neighbours 1 H at 0.96 Å, 3 Sr at 2.52–2.55 Å, 1 Na at 2.57 Å
O ×4 at 0.5710 0.5427 0.4053; neighbours 1 H at 0.96 Å, 3 Sr at 2.52–2.55 Å, 1 Na at 2.57 Å
Volume 448.4 Å³ per formula unit, formation energy -1743 kcal/mol

---

### Na4PuH7O9
Space group P-1 (No. 2), 42 atoms in the conventional cell
Cell: a = 5.903 Å, b = 8.042 Å, c = 10.814 Å, α = 104.41 °, β = 101.19 °, γ = 106.50 °
Na ×2 at 0.7881 0.5329 0.5840; neighbours 6 O at 2.33–2.51 Å
Na ×2 at 0.9464 0.6579 0.9249; neighbours 6 O at 2.32–2.49 Å
Na ×2 at 0.4760 0.2817 0.9068; neighbours 6 O at 2.31–2.49 Å
Na ×2 at 0.3891 0.1467 0.5752; neighbours 6 O at 2.31–2.89 Å
Pu ×2 at 0.3645 0.5856 0.7516; neighbours 6 O at 1.87–2.34 Å
H ×2 at 0.5895 0.8287 0.6309; neighbours 1 O at 0.97 Å
H ×2 at 0.0719 0.3534 0.8517; neighbours 1 O at 0.96 Å
H ×2 at 0.8508 0.1843 0.6207; neighbours 1 O at 0.97 Å
H ×2 at 0.7527 0.1125 0.7890; neighbours 1 O at 1.01 Å
H ×2 at 0.7044 0.0103 0.8933; neighbours 1 O at 0.97 Å
H ×2 at 0.1758 0.9318 0.7334; neighbours 1 O at 0.97 Å
H ×2 at 0.0148 0.0454 0.6911; neighbours 1 O at 0.99 Å
O ×2 at 0.1476 0.7186 0.7595; neighbours 1 Pu at 1.89 Å, 2 Na at 2.36–2.40 Å
O ×2 at 0.6093 0.7719 0.8969; neighbours 1 Pu at 1.88 Å, 2 Na at 2.39–2.42 Å
O ×2 at 0.5780 0.4472 0.7473; neighbours 1 Pu at 1.90 Å, 4 Na at 2.44–2.49 Å
O ×2 at 0.1212 0.3967 0.6076; neighbours 1 Pu at 1.87 Å, 3 Na at 2.40–2.89 Å
O ×2 at 0.5163 0.6965 0.5971; neighbours 1 H at 0.97 Å, 1 Pu at 2.29 Å, 3 Na at 2.33–2.56 Å
O ×2 at 0.2082 0.4637 0.9059; neighbours 1 H at 0.96 Å, 1 Pu at 2.34 Å, 4 Na at 2.44–2.49 Å
O ×2 at 0.7506 0.0786 0.6371; neighbours 1 H at 0.97 Å, 2 Na at 2.36 Å
O ×2 at 0.7545 0.1322 0.8851; neighbours 2 H at 0.97–1.01 Å, 2 Na at 2.31 Å
O ×2 at 0.1870 0.0495 0.7212; neighbours 2 H at 0.97–0.99 Å, 2 Na at 2.31–2.33 Å
Volume 228.5 Å³ per formula unit, formation energy -817 kcal/mol


# Relaxed crystal structure (±0.05 eV/atom)

### Na2MgH20S2O18
Space group P2_1/c (No. 14), 86 atoms in the conventional cell
Cell: a = 12.451 Å, b = 6.464 Å, c = 9.853 Å, β = 106.65 °
Na ×4 at 0.4812 0.2461 0.3980
Mg ×2 at 0.0000 0.5000 0.5000
H ×4 at 0.3297 0.9225 0.4199
H ×4 at 0.3873 0.8057 0.3212
H ×4 at 0.3554 0.3917 0.5912
H ×4 at 0.3215 0.5239 0.4552
H ×4 at 0.8616 0.5816 0.6586
H ×4 at 0.8641 0.7841 0.5714
H ×4 at 0.0020 0.7897 0.3077
H ×4 at 0.0968 0.8520 0.4454
H ×4 at 0.1684 0.6724 0.7049
H ×4 at 0.1983 0.4361 0.6915
S ×4 at 0.2799 0.0171 0.6694
O ×4 at 0.2989 0.2377 0.7072
O ×4 at 0.2111 0.9249 0.7549
O ×4 at 0.3877 0.9096 0.7025
O ×4 at 0.2199 0.9978 0.5166
O ×4 at 0.3993 0.9097 0.3951
O ×4 at 0.3858 0.4682 0.5255
O ×4 at 0.9089 0.6648 0.6154
O ×4 at 0.0296 0.7682 0.4091
O ×4 at 0.1374 0.5367 0.6712
Volume 379.9 Å³ per formula unit, formation energy -1.444 eV/atom


# Relaxed crystal structures

Na4H3P3O11
Space group Pna2_1 (No. 33), 84 atoms in the conventional cell
Cell: a = 11.786 Å, b = 11.930 Å, c = 6.883 Å
Na ×4 at 0.5008 0.9330 0.2026
Na ×4 at 0.8177 0.8408 0.2049
Na ×4 at 0.3095 0.1545 0.2870
Na ×4 at 0.5044 0.4495 0.3211
P ×4 at 0.7538 0.0894 0.9971
P ×4 at 0.0965 0.8096 0.2051
P ×4 at 0.5981 0.1813 0.2927
H ×4 at 0.5015 0.2309 0.0225
H ×4 at 0.6884 0.4842 0.0386
H ×4 at 0.6921 0.9806 0.4597
O ×4 at 0.7460 0.4303 0.9956
O ×4 at 0.8536 0.0258 0.0711
O ×4 at 0.6272 0.7901 0.0833
O ×4 at 0.0888 0.9221 0.1060
O ×4 at 0.4953 0.1836 0.1475
O ×4 at 0.7115 0.1738 0.1634
O ×4 at 0.2078 0.8169 0.3474
O ×4 at 0.9939 0.7888 0.3349
O ×4 at 0.5864 0.0751 0.4062
O ×4 at 0.6134 0.2901 0.3959
O ×4 at 0.3445 0.9739 0.4180
Volume 241.9 Å³ per formula unit, formation energy -2.241 eV/atom

---

Na6H2P2O9
Space group C2/c (No. 15), 76 atoms in the conventional cell
Cell: a = 9.528 Å, b = 5.382 Å, c = 16.825 Å, β = 102.88 °
Na ×8 at 0.1839 0.5270 0.4522
Na ×8 at 0.9978 0.0940 0.0978
Na ×8 at 0.1484 0.6655 0.2849
P ×8 at 0.6576 0.8878 0.6135
H ×8 at 0.9169 0.8512 0.7290
O ×4 at 0.0000 0.9598 0.7500
O ×8 at 0.6021 0.7329 0.5357
O ×8 at 0.0311 0.5186 0.1482
O ×8 at 0.2557 0.7804 0.1769
O ×8 at 0.7460 0.1107 0.5937
Volume 210.2 Å³ per formula unit, formation energy -2.276 eV/atom

---

Na2H3PO5
Space group P-1 (No. 2), 22 atoms in the conventional cell
Cell: a = 5.524 Å, b = 5.674 Å, c = 7.892 Å, α = 103.55 °, β = 107.70 °, γ = 102.22 °
Na ×2 at 0.4818 0.3338 0.7845
Na ×2 at 0.2667 0.7229 0.5678
P ×2 at 0.1309 0.0857 0.2952
H ×2 at 0.2515 0.1391 0.0594
H ×2 at 0.2010 0.7162 0.8856
H ×2 at 0.0558 0.4286 0.8436
O ×2 at 0.1963 0.2864 0.4803
O ×2 at 0.8338 0.0075 0.1728
O ×2 at 0.2302 0.8599 0.3120
O ×2 at 0.2968 0.2329 0.1935
O ×2 at 0.2296 0.5584 0.9033
Volume 109.1 Å³ per formula unit, formation energy -1.970 eV/atom


# Crystal structures of NaHO (±0.5 kcal/mol)

1) P2_1/m, 31.5 Å³ per formula unit, energy above the lowest 0.4 kcal/mol
   Na: 5 O at 2.29–2.42 Å
   H: 1 O at 0.96 Å
   O: 1 H at 0.96 Å, 5 Na at 2.29–2.42 Å

2) P2_1, 29.7 Å³ per formula unit, energy above the lowest 0.0 kcal/mol
   Na: 5 O at 2.30–2.49 Å
   H: 1 O at 0.96 Å
   O: 1 H at 0.96 Å, 5 Na at 2.30–2.49 Å

3) Cmcm, 31.6 Å³ per formula unit, energy above the lowest 0.4 kcal/mol
   Na: 5 O at 2.28–2.40 Å
   H: 1 O at 0.96 Å
   O: 1 H at 0.96 Å, 5 Na at 2.28–2.40 Å